Crystal structures (calculated, ±1.2 kcal/mol per atom)

### MoWTeSeS2
Space group P3m1 (No. 156), 12 atoms in the conventional cell
Cell: a = 3.261 Å, c = 34.126 Å
Te ×1 at 0.6667 0.3333 0.7130; neighbours 3 Mo at 2.67 Å, 6 Te at 3.26 Å
Te ×1 at 0.6667 0.3333 0.6016; neighbours 3 Mo at 2.68 Å, 6 Te at 3.26 Å
Mo ×1 at 0.6667 0.3333 0.1001; neighbours 6 Se at 2.52 Å
Mo ×1 at 0.0000 0.0000 0.6574; neighbours 6 Te at 2.67 Å, 6 Mo at 3.26 Å
W ×1 at 0.6667 0.3333 0.4619; neighbours 6 S at 2.43 Å
W ×1 at 0.0000 0.0000 0.2835; neighbours 6 S at 2.43 Å
Se ×1 at 0.0000 0.0000 0.0512; neighbours 3 Mo at 2.52 Å
Se ×1 at 0.0000 0.0000 0.1490; neighbours 3 Mo at 2.52 Å
S ×1 at 0.6667 0.3333 0.3284; neighbours 3 W at 2.43 Å
S ×1 at 0.0000 0.0000 0.4170; neighbours 3 W at 2.43 Å
S ×1 at 0.0000 0.0000 0.5069; neighbours 3 W at 2.43 Å
S ×1 at 0.6667 0.3333 0.2386; neighbours 3 W at 2.43 Å
Volume 157.2 Å³ per formula unit, formation energy -89 kcal/mol

---

### FeH12C4PBr4
Space group F-43m (No. 216), 88 atoms in the conventional cell
Cell: a = 10.951 Å
Fe ×4 at 0.5000 0.5000 0.5000; neighbours 4 Br at 2.35 Å
P ×4 at 0.0000 0.0000 0.0000; neighbours 4 C at 1.78 Å
H ×48 at 0.3488 0.5358 0.8488; neighbours 1 C at 1.09 Å
C ×16 at 0.4059 0.5941 0.9059; neighbours 3 H at 1.09 Å, 1 P at 1.78 Å
Br ×16 at 0.3764 0.6236 0.3764; neighbours 1 Fe at 2.35 Å
Volume 328.3 Å³ per formula unit, formation energy -199 kcal/mol

---

### Li4V3P8O29
Space group P1 (No. 1), 88 atoms in the conventional cell
Cell: a = 9.525 Å, b = 9.554 Å, c = 14.321 Å, α = 87.06 °, β = 88.09 °, γ = 60.59 °
Li: neighbours 3 to 4 O at 1.83–2.48 Å
V: neighbours 6 O at 1.73–2.10 Å
P: neighbours 4 O at 1.46–1.64 Å
O: neighbours 1 to 2 P at 1.46–1.64 Å, 0 to 2 Li at 1.83–2.48 Å, 0 to 1 V at 1.73–2.10 Å
Volume 566.9 Å³ per formula unit, formation energy -2454 kcal/mol

---

### BiOsSe
Space group P2_1/c (No. 14), 12 atoms in the conventional cell
Cell: a = 6.516 Å, b = 6.409 Å, c = 6.529 Å, β = 113.31 °
Bi ×4 at 0.8558 0.6388 0.1231; neighbours 2 Os at 2.71–2.73 Å, 3 Se at 2.82–3.43 Å
Os ×4 at 0.7045 0.0129 0.1977; neighbours 3 Se at 2.44–2.47 Å, 2 Bi at 2.71–2.73 Å
Se ×4 at 0.6482 0.3653 0.3207; neighbours 3 Os at 2.44–2.47 Å, 3 Bi at 2.82–3.43 Å
Volume 62.6 Å³ per formula unit, formation energy -2 kcal/mol

---

### Fe5Co3
Space group Im-3m (No. 229), 16 atoms in the conventional cell
Cell: a = 5.675 Å
Fe ×2 at 0.0000 0.0000 0.0000; neighbours 8 Fe at 2.46 Å, 6 Co at 2.84 Å
Fe ×8 at 0.7500 0.7500 0.2500; neighbours 6 Co at 2.46 Å, 8 Fe at 2.46–2.84 Å
Co ×6 at 0.5000 0.0000 0.0000; neighbours 10 Fe at 2.46–2.84 Å, 4 Co at 2.84 Å
Volume 91.4 Å³ per formula unit, formation energy -17 kcal/mol

---

### BaSr7Mn2Fe6O24
Space group Amm2 (No. 38), 80 atoms in the conventional cell
Cell: a = 7.638 Å, b = 10.840 Å, c = 10.842 Å
Ba ×2 at 0.0000 0.0000 0.2504; neighbours 12 O at 2.75 Å
Sr ×4 at 0.0000 0.2491 0.5000; neighbours 12 O at 2.70–2.72 Å
Sr ×2 at 0.0000 0.0000 0.7491; neighbours 12 O at 2.66–2.71 Å
Sr ×4 at 0.5000 0.2491 0.5000; neighbours 12 O at 2.66–2.72 Å
Sr ×2 at 0.5000 0.0000 0.7490; neighbours 12 O at 2.69–2.71 Å
Sr ×2 at 0.5000 0.0000 0.2510; neighbours 12 O at 2.70–2.74 Å
Mn ×4 at 0.7488 0.0000 0.5010; neighbours 6 O at 1.90–1.92 Å
Fe ×4 at 0.7488 0.0000 0.9988; neighbours 6 O at 1.89–1.92 Å
Fe ×8 at 0.7489 0.2488 0.7499; neighbours 6 O at 1.90–1.94 Å
O ×2 at 0.0000 0.0000 0.9964; neighbours 2 Fe at 1.92 Å, 3 Sr at 2.68–2.72 Å, 1 Ba at 2.75 Å
O ×4 at 0.0000 0.2464 0.7501; neighbours 2 Fe at 1.92 Å, 3 Sr at 2.67–2.71 Å, 1 Ba at 2.75 Å
O ×2 at 0.0000 0.0000 0.5041; neighbours 2 Mn at 1.92 Å, 3 Sr at 2.66–2.70 Å, 1 Ba at 2.75 Å
O ×2 at 0.5000 0.0000 0.9987; neighbours 2 Fe at 1.90 Å, 4 Sr at 2.71–2.74 Å
O ×4 at 0.5000 0.2490 0.7500; neighbours 2 Fe at 1.90 Å, 4 Sr at 2.70–2.72 Å
O ×2 at 0.5000 0.0000 0.5013; neighbours 2 Mn at 1.90 Å, 4 Sr at 2.69–2.71 Å
O ×8 at 0.7490 0.8767 0.8756; neighbours 2 Fe at 1.89–1.93 Å, 4 Sr at 2.70–2.72 Å
O ×8 at 0.7489 0.1240 0.6251; neighbours 1 Mn at 1.90 Å, 1 Fe at 1.91 Å, 4 Sr at 2.69–2.71 Å
O ×8 at 0.7461 0.6256 0.6220; neighbours 2 Fe at 1.91–1.94 Å, 3 Sr at 2.67–2.71 Å, 1 Ba at 2.75 Å
O ×8 at 0.7462 0.8735 0.3775; neighbours 1 Mn at 1.92 Å, 1 Fe at 1.93 Å, 3 Sr at 2.66–2.70 Å, 1 Ba at 2.75 Å
Volume 448.9 Å³ per formula unit, formation energy -2128 kcal/mol

---

### MoWTe2S2
Space group P3m1 (No. 156), 12 atoms in the conventional cell
Cell: a = 3.328 Å, c = 35.327 Å
Te ×1 at 0.3333 0.6667 0.3363; neighbours 3 W at 2.69 Å
Te ×1 at 0.3333 0.6667 0.7072; neighbours 3 W at 2.69 Å
Te ×1 at 0.3333 0.6667 0.2298; neighbours 3 W at 2.69 Å
Te ×1 at 0.3333 0.6667 0.6008; neighbours 3 W at 2.69 Å
Mo ×1 at 0.3333 0.6667 0.0973; neighbours 6 S at 2.44 Å
Mo ×1 at 0.3333 0.6667 0.4685; neighbours 6 S at 2.44 Å
W ×1 at 0.6667 0.3333 0.2831; neighbours 6 Te at 2.69 Å, 6 W at 3.33 Å
W ×1 at 0.6667 0.3333 0.6541; neighbours 6 Te at 2.69 Å, 6 W at 3.33 Å
S ×1 at 0.6667 0.3333 0.0546; neighbours 3 Mo at 2.44 Å
S ×1 at 0.6667 0.3333 0.4258; neighbours 3 Mo at 2.44 Å
S ×1 at 0.6667 0.3333 0.1401; neighbours 3 Mo at 2.44 Å
S ×1 at 0.6667 0.3333 0.5112; neighbours 3 Mo at 2.44 Å
Volume 169.4 Å³ per formula unit, formation energy -61 kcal/mol
Same arrangement of atoms: MoWTe2Se2

---

### Au6Hg5
Space group P6_3/mcm (No. 193), 22 atoms in the conventional cell
Cell: a = 6.940 Å, c = 10.147 Å
Hg ×6 at 0.5876 0.0000 0.2500; neighbours 6 Au at 2.79–2.87 Å, 4 Hg at 3.29 Å
Hg ×4 at 0.3333 0.6667 0.0000; neighbours 6 Au at 2.91 Å, 6 Hg at 3.29 Å
Au ×12 at 0.2416 0.0000 0.1101; neighbours 5 Hg at 2.79–2.91 Å, 5 Au at 2.79–2.90 Å
Volume 211.6 Å³ per formula unit, formation energy -5 kcal/mol